Crystal structures of NaCuO2 (calculated, ±7 meV/atom)

A) P4/mmm, 45.5 Å³ per formula unit, energy above the lowest 303 meV/atom
   Na: 8 O at 2.49 Å
   Cu: 4 O at 1.84 Å
   O: 2 Cu at 1.84 Å, 4 Na at 2.49 Å

B) Cmcm, 51.7 Å³ per formula unit, energy above the lowest 16 meV/atom
   Na: 6 O at 2.32–2.45 Å
   Cu: 4 O at 1.82 Å
   O: 2 Cu at 1.82 Å, 3 Na at 2.32–2.45 Å

C) Pnnm, 44.9 Å³ per formula unit, energy above the lowest 30 meV/atom
   Na: 6 O at 2.40 Å
   Cu: 4 O at 1.84 Å
   O: 2 Cu at 1.84 Å, 3 Na at 2.40 Å

D) R-3m, 39.8 Å³ per formula unit, energy above the lowest 128 meV/atom
   Na: 6 O at 2.32 Å
   Cu: 6 O at 2.01 Å
   O: 3 Cu at 2.01 Å, 3 Na at 2.32 Å

E) C2/m, 45.2 Å³ per formula unit, energy above the lowest 0 meV/atom
   Na: 6 O at 2.35–2.38 Å
   Cu: 4 O at 1.83 Å
   O: 2 Cu at 1.83 Å, 3 Na at 2.35–2.38 Å

Crystal structures of NaCuPO4 (±5 kJ/mol)

1) P2_12_12_1, 82.4 Å³ per formula unit, energy above the lowest 6.2 kJ/mol; a = 4.768 Å, b = 7.134 Å, c = 9.689 Å
   Na (0.981, 0.732, 0.312): 7 O at 2.41–2.69 Å
   Cu (0.498, 0.437, 0.457): 5 O at 1.91–2.30 Å
   P (0.067, 0.976, 0.866): 4 O at 1.53–1.56 Å
   O (0.835, 0.531, 0.779): 1 P at 1.53 Å, 1 Cu at 1.92 Å, 2 Na at 2.43–2.54 Å
   O (0.748, 0.978, 0.878): 1 P at 1.53 Å, 1 Cu at 2.00 Å, 2 Na at 2.42–2.69 Å
   O (0.790, 0.610, 0.530): 1 P at 1.54 Å, 1 Cu at 1.99 Å, 2 Na at 2.41–2.46 Å
   O (0.301, 0.219, 0.397): 1 P at 1.56 Å, 2 Cu at 1.91–2.30 Å, 1 Na at 2.43 Å
2) P2_1/c, 75.4 Å³ per formula unit, energy above the lowest 0.0 kJ/mol; a = 4.990 Å, b = 8.823 Å, c = 7.981 Å, β = 120.9 °
   Na (0.159, 0.356, 0.200): 8 O at 2.32–2.76 Å
   Cu (0.000, 0.000, 0.000): 6 O at 1.96–2.39 Å
   Cu (0.500, 0.500, 0.000): 4 O at 1.91–1.98 Å
   P (0.657, 0.323, 0.702): 4 O at 1.53–1.55 Å
   O (0.335, 0.366, 0.532): 1 P at 1.53 Å, 1 Cu at 1.96 Å, 2 Na at 2.32–2.76 Å
   O (0.931, 0.377, 0.682): 1 P at 1.53 Å, 1 Cu at 1.98 Å, 2 Na at 2.32–2.66 Å
   O (0.289, 0.608, 0.106): 1 P at 1.54 Å, 1 Cu at 1.91 Å, 2 Na at 2.33–2.54 Å
   O (0.662, 0.353, 0.218): 1 P at 1.55 Å, 2 Cu at 1.98–2.39 Å, 2 Na at 2.44–2.56 Å

Crystal structures of NaDyO2 (±0.6 kcal/mol)

A) C2/c, 54.3 Å³ per formula unit, relative energy 0.0 kcal/mol
   Na: 6 O at 2.40–2.71 Å
   Na: 6 O at 2.38–2.69 Å
   Dy: 6 O at 2.28–2.30 Å
   Dy: 6 O at 2.29 Å
   O: 3 Dy at 2.29 Å, 3 Na at 2.40–2.69 Å
   O: 3 Dy at 2.28 Å, 3 Na at 2.38–2.71 Å

B) I4_1/amd, 54.0 Å³ per formula unit, relative energy 0.2 kcal/mol
   Na: 6 O at 2.31–2.85 Å
   Dy: 6 O at 2.28–2.31 Å
   O: 3 Dy at 2.28–2.31 Å, 3 Na at 2.31–2.85 Å

C) R-3m, 55.0 Å³ per formula unit, relative energy 0.9 kcal/mol
   Na: 6 O at 2.52 Å
   Dy: 6 O at 2.29 Å
   O: 3 Dy at 2.29 Å, 3 Na at 2.52 Å

Crystal structures of NaErF4 (±4 kJ/mol)

A) P4/mmm, 77.0 Å³ per formula unit, energy above the lowest 0.4 kJ/mol
   Na: 8 F at 2.38 Å
   Er: 8 F at 2.26 Å
   F: 2 Er at 2.26 Å, 2 Na at 2.38 Å

B) I4_1/amd, 76.9 Å³ per formula unit, energy above the lowest 0.0 kJ/mol
   Na: 8 F at 2.38 Å
   Er: 8 F at 2.26 Å
   F: 2 Er at 2.26 Å, 2 Na at 2.38 Å

Crystal structures of NaErO2 (±7 meV/atom)

A) C2/c, 53.0 Å³ per formula unit, energy above the lowest 0 meV/atom; a = 6.577 Å, b = 13.075 Å, c = 5.871 Å, β = 123.0 °
   Na (0.000, 0.320, 0.250): 6 O at 2.37–2.66 Å
   Na (0.000, 0.556, 0.250): 6 O at 2.39–2.68 Å
   Er (0.500, 0.433, 0.750): 6 O at 2.26–2.28 Å
   Er (0.500, 0.693, 0.750): 6 O at 2.27 Å
   O (0.706, 0.437, 0.208): 3 Er at 2.26–2.28 Å, 3 Na at 2.37–2.68 Å
   O (0.730, 0.688, 0.210): 3 Er at 2.27–2.28 Å, 3 Na at 2.39–2.66 Å
B) R-3m, 53.9 Å³ per formula unit, energy above the lowest 8 meV/atom; a = 3.369 Å, c = 16.451 Å
   Na (0.667, 0.333, 0.833): 6 O at 2.51 Å
   Er (0.333, 0.667, 0.667): 6 O at 2.26 Å
   O (0.000, 0.000, 0.737): 3 Er at 2.26 Å, 3 Na at 2.51 Å

Crystal structures of NaEuO2 (±0.6 kcal/mol)

1) I4_1/amd, 56.9 Å³ per formula unit, relative energy 0.0 kcal/mol; a = 4.657 Å, c = 10.500 Å; origin choice 2
   Na (0.000, 0.250, 0.875): 6 O at 2.35–2.93 Å
   Eu (0.500, 0.250, 0.125): 6 O at 2.32–2.35 Å
   O (0.500, 0.250, 0.904): 3 Eu at 2.32–2.35 Å, 3 Na at 2.35–2.93 Å

2) R-3m, 57.5 Å³ per formula unit, relative energy 1.4 kcal/mol; a = 3.475 Å, c = 16.504 Å
   Na (0.333, 0.667, 0.667): 6 O at 2.55 Å
   Eu (0.000, 0.000, 0.500): 6 O at 2.33 Å
   O (0.333, 0.667, 0.428): 3 Eu at 2.33 Å, 3 Na at 2.55 Å